# SrCa7Mn8O24 polymorphs (calculated, ±7 meV/atom)

A) Pm-3m, 415.9 Å³ per formula unit, relative energy 48 meV/atom; a = 7.464 Å
   Sr: 12 O at 2.67 Å
   Ca: 12 O at 2.61–2.65 Å
   Mn: 6 O at 1.86 Å
   O: 2 Mn at 1.86 Å, 3 to 4 Ca at 2.61–2.65 Å, 0 to 1 Sr at 2.67 Å
B) P-1, 413.7 Å³ per formula unit, relative energy 0 meV/atom; a = 10.522 Å, b = 10.559 Å, c = 14.893 Å, α = 90.0 °, β = 90.0 °, γ = 90.0 °
   Sr: 12 O at 2.39–3.07 Å
   Ca: 10 to 12 O at 2.31–3.15 Å
   Mn: 6 O at 1.88–1.92 Å
   O: 2 Mn at 1.88–1.92 Å, 1 to 4 Ca at 2.31–3.15 Å, 0 to 3 Sr at 2.39–3.07 Å

---

# SrCa3Mn4O10 polymorphs (±12 kJ/mol)

A) P1, 224.0 Å³ per formula unit, relative energy 72.3 kJ/mol; a = 7.493 Å, b = 7.524 Å, c = 7.954 Å, α = 92.0 °, β = 90.9 °, γ = 90.9 °
   Sr: 9 O at 2.41–3.24 Å
   Ca: 7 to 10 O at 2.23–3.15 Å
   Mn: 4 to 6 O at 1.83–2.15 Å
   O: 2 Mn at 1.83–2.15 Å, 1 to 4 Ca at 2.23–3.15 Å, 0 to 2 Sr at 2.41–3.24 Å

B) P1, 222.9 Å³ per formula unit, relative energy 84.5 kJ/mol; a = 5.470 Å, b = 10.846 Å, c = 15.031 Å, α = 90.1 °, β = 90.4 °, γ = 90.1 °
   Sr: 8 to 10 O at 2.38–3.37 Å
   Ca: 7 to 11 O at 2.22–3.15 Å
   Mn: 4 to 6 O at 1.83–2.35 Å
   O: 2 to 3 Mn at 1.83–2.35 Å, 0 to 4 Ca at 2.22–3.15 Å, 0 to 3 Sr at 2.38–3.37 Å

C) P1, 223.8 Å³ per formula unit, relative energy 0.0 kJ/mol; a = 10.579 Å, b = 10.675 Å, c = 17.534 Å, α = 72.4 °, β = 72.4 °, γ = 90.0 °
   Sr: 9 O at 2.40–2.95 Å
   Ca: 9 O at 2.29–3.09 Å
   Mn: 4 to 6 O at 1.83–2.43 Å
   O: 2 Mn at 1.83–2.43 Å, 0 to 4 Ca at 2.29–3.09 Å, 0 to 3 Sr at 2.40–2.95 Å

---

# Crystal structures (±5 kJ/mol per atom)

### SrCa
Space group P4/mmm (No. 123), 2 atoms in the conventional cell
Cell: a = 4.092 Å, c = 5.770 Å
Sr ×1 at 0.5000 0.5000 0.5000; neighbours 8 Ca at 4.09 Å, 4 Sr at 4.09 Å
Ca ×1 at 0.0000 0.0000 0.0000; neighbours 8 Sr at 4.09 Å, 4 Ca at 4.09 Å
Volume 96.6 Å³ per formula unit, formation energy 2 kJ/mol

### Cu2S3O12
Space group P2_1/c (No. 14), 68 atoms in the conventional cell
Cell: a = 8.017 Å, b = 8.399 Å, c = 13.671 Å, β = 124.67 °
Cu ×4 at 0.8666 0.9627 0.6139; neighbours 6 O at 1.94–2.03 Å
Cu ×4 at 0.3691 0.0319 0.1155; neighbours 6 O at 1.93–1.97 Å
S ×4 at 0.0466 0.7522 0.0061; neighbours 4 O at 1.46–1.48 Å
S ×4 at 0.7566 0.6211 0.6532; neighbours 4 O at 1.46–1.48 Å
S ×4 at 0.4644 0.8806 0.3541; neighbours 4 O at 1.47 Å
O ×4 at 0.1085 0.1261 0.0576; neighbours 1 S at 1.46 Å, 1 Cu at 1.93 Å
O ×4 at 0.6600 0.1196 0.5980; neighbours 1 S at 1.47 Å, 1 Cu at 2.03 Å
O ×4 at 0.9457 0.3103 0.8898; neighbours 1 S at 1.48 Å, 1 Cu at 2.00 Å
O ×4 at 0.3723 0.4237 0.3063; neighbours 1 S at 1.47 Å, 1 Cu at 1.94 Å
O ×4 at 0.0041 0.6262 0.9209; neighbours 1 S at 1.46 Å, 1 Cu at 1.94 Å
O ×4 at 0.7986 0.7923 0.6808; neighbours 1 S at 1.48 Å, 1 Cu at 1.94 Å
O ×4 at 0.6462 0.5988 0.5248; neighbours 1 S at 1.46 Å, 1 Cu at 1.93 Å
O ×4 at 0.3718 0.9961 0.2559; neighbours 1 S at 1.47 Å, 1 Cu at 1.93 Å
O ×4 at 0.4651 0.7235 0.3068; neighbours 1 S at 1.47 Å, 1 Cu at 1.97 Å
O ×4 at 0.2467 0.8215 0.0502; neighbours 1 S at 1.47 Å, 1 Cu at 1.97 Å
O ×4 at 0.9420 0.5235 0.7146; neighbours 1 S at 1.47 Å, 1 Cu at 2.01 Å
O ×4 at 0.6758 0.9276 0.4447; neighbours 1 S at 1.47 Å, 1 Cu at 1.94 Å
Volume 189.3 Å³ per formula unit, formation energy -1812 kJ/mol

---

# Sr3CaMn2FeO10 polymorphs (±7 meV/atom)

1) I4mm, 196.1 Å³ per formula unit, relative energy 12 meV/atom
   Sr: 9 to 12 O at 2.49–2.70 Å
   Ca: 12 O at 2.61–2.67 Å
   Mn: 6 O at 1.89–1.95 Å
   Fe: 6 O at 1.86–1.90 Å
   O: 0 to 2 Mn at 1.89–1.95 Å, 0 to 5 Sr at 2.49–2.70 Å, 0 to 4 Ca at 2.61–2.67 Å, 0 to 2 Fe at 1.86–1.90 Å
2) I4mm, 195.3 Å³ per formula unit, relative energy 0 meV/atom
   Sr: 9 to 12 O at 2.38–2.73 Å
   Ca: 9 O at 2.40–2.69 Å
   Mn: 6 O at 1.86–1.96 Å
   Fe: 6 O at 1.89–1.92 Å
   O: 0 to 2 Mn at 1.86–1.96 Å, 1 to 4 Sr at 2.38–2.73 Å, 0 to 4 Ca at 2.40–2.69 Å, 0 to 2 Fe at 1.89–1.92 Å

---

# Sr2Co2O5 polymorphs (±6 kJ/mol)

A) P4/mmm, 110.8 Å³ per formula unit, energy above the lowest 18.3 kJ/mol
   Sr: 10 O at 2.67–2.77 Å
   Co: 4 to 6 O at 1.81–2.10 Å
   O: 2 Co at 1.81–2.10 Å, 4 Sr at 2.67–2.77 Å

B) Cc, 118.2 Å³ per formula unit, energy above the lowest 0.0 kJ/mol
   Sr: 9 O at 2.41–3.13 Å
   Co: 4 to 6 O at 1.82–2.24 Å
   O: 2 Co at 1.82–2.24 Å, 2 to 4 Sr at 2.41–3.13 Å

C) P1, 130.0 Å³ per formula unit, energy above the lowest 132.3 kJ/mol
   Sr: 7 O at 2.40–2.94 Å
   Co: 4 O at 1.82–1.88 Å
   O: 1 to 2 Co at 1.82–1.88 Å, 2 to 4 Sr at 2.40–2.94 Å

D) Pnma, 118.2 Å³ per formula unit, energy above the lowest 0.0 kJ/mol
   Sr: 9 O at 2.41–3.13 Å
   Co: 4 to 6 O at 1.82–2.24 Å
   O: 2 Co at 1.82–2.24 Å, 2 to 4 Sr at 2.41–3.13 Å

E) P1, 125.8 Å³ per formula unit, energy above the lowest 55.5 kJ/mol
   Sr: 8 to 10 O at 2.45–3.24 Å
   Co: 4 O at 1.75–2.00 Å
   O: 1 to 2 Co at 1.75–2.00 Å, 3 to 4 Sr at 2.45–3.24 Å

---

# SrCoO3 polymorphs (±0.8 kcal/mol)

a) P4/mbm, 56.0 Å³ per formula unit, relative energy 0.0 kcal/mol; a = 5.348 Å, c = 3.915 Å
   Sr: 12 O at 2.67–2.72 Å
   Co: 6 O at 1.78–2.00 Å
   O: 2 Co at 1.78–2.00 Å, 4 Sr at 2.67–2.72 Å

b) P-1, 61.7 Å³ per formula unit, relative energy 4.6 kcal/mol; a = 4.863 Å, b = 5.437 Å, c = 9.469 Å, α = 90.3 °, β = 99.6 °, γ = 90.0 °
   Sr: 8 O at 2.43–2.89 Å
   Co: 6 O at 1.86–1.90 Å
   O: 0 to 3 Co at 1.86–1.90 Å, 1 to 5 Sr at 2.43–2.89 Å

c) Pm-3m, 54.9 Å³ per formula unit, relative energy 0.3 kcal/mol; a = 3.800 Å
   Sr: 12 O at 2.69 Å
   Co: 6 O at 1.90 Å
   O: 2 Co at 1.90 Å, 4 Sr at 2.69 Å

d) P2_1/m, 61.7 Å³ per formula unit, relative energy 4.6 kcal/mol; a = 4.863 Å, b = 5.437 Å, c = 9.468 Å, β = 99.6 °
   Sr: 8 O at 2.43–2.88 Å
   Co: 6 O at 1.86–1.90 Å
   O: 0 to 3 Co at 1.86–1.90 Å, 1 to 5 Sr at 2.43–2.88 Å